Crystal structures (computed, ±1.2 kcal/mol per atom)

Pr3MnGaS7
Space group P6_3 (No. 173), 24 atoms in the conventional cell
Cell: a = 9.989 Å, c = 5.999 Å
Pr ×6 at 0.8572 0.2326 0.7531; neighbours 8 S at 2.81–3.46 Å
Mn ×2 at 0.0000 0.0000 0.9692; neighbours 6 S at 2.56–2.62 Å
Ga ×2 at 0.6667 0.3333 0.3338; neighbours 4 S at 2.23–2.28 Å
S ×6 at 0.9063 0.1479 0.2103; neighbours 2 Mn at 2.56–2.62 Å, 4 Pr at 2.87–3.46 Å
S ×6 at 0.5780 0.0947 0.4854; neighbours 1 Ga at 2.28 Å, 3 Pr at 2.81–2.98 Å
S ×2 at 0.6667 0.3333 0.9624; neighbours 1 Ga at 2.23 Å, 3 Pr at 2.85 Å
Volume 259.2 Å³ per formula unit, formation energy -530 kcal/mol
Same arrangement of atoms: CoNd3AlS7, NiNd3GaS7, BeLa3ScS7, NiPr3AlS7

Mg2Al2O5
Space group Pm (No. 6), 9 atoms in the conventional cell
Cell: a = 4.771 Å, b = 3.005 Å, c = 7.631 Å, β = 106.32 °
Mg ×1 at 0.1180 0.5000 0.9383; neighbours 5 O at 1.91–2.27 Å
Mg ×1 at 0.0052 0.5000 0.5472; neighbours 6 O at 1.95–2.44 Å
Al ×1 at 0.5286 0.0000 0.7187; neighbours 4 O at 1.75–1.79 Å
Al ×1 at 0.4292 0.0000 0.3110; neighbours 4 O at 1.71–1.81 Å
O ×1 at 0.8954 0.0000 0.7208; neighbours 1 Al at 1.75 Å, 4 Mg at 2.16–2.27 Å
O ×1 at 0.1846 0.0000 0.0995; neighbours 1 Al at 1.71 Å, 2 Mg at 1.91 Å
O ×1 at 0.4388 0.5000 0.8095; neighbours 2 Al at 1.76 Å, 2 Mg at 2.04–2.44 Å
O ×1 at 0.6355 0.5000 0.3566; neighbours 2 Al at 1.78 Å, 1 Mg at 1.95 Å
O ×1 at 0.2646 0.0000 0.4984; neighbours 2 Al at 1.79–1.81 Å, 2 Mg at 2.05 Å
Volume 105.0 Å³ per formula unit, formation energy -672 kcal/mol

Li3Co2NiO6
Space group P-1 (No. 2), 12 atoms in the conventional cell
Cell: a = 2.821 Å, b = 5.691 Å, c = 6.324 Å, α = 76.06 °, β = 77.25 °, γ = 88.71 °
Li ×1 at 0.5000 0.5000 0.5000; neighbours 6 O at 2.01–2.10 Å
Li ×2 at 0.8394 0.1683 0.8323; neighbours 6 O at 2.04–2.18 Å
Co ×2 at 0.8258 0.6648 0.8332; neighbours 6 O at 1.91 Å
Ni ×1 at 0.5000 0.0000 0.5000; neighbours 6 O at 1.87–2.05 Å
O ×2 at 0.3201 0.8953 0.8227; neighbours 2 Co at 1.92 Å, 1 Ni at 1.94 Å, 3 Li at 2.04–2.18 Å
O ×2 at 0.0415 0.2415 0.4858; neighbours 2 Ni at 1.87–2.05 Å, 1 Co at 1.91 Å, 3 Li at 2.01–2.10 Å
O ×2 at 0.6719 0.5664 0.1519; neighbours 3 Co at 1.91 Å, 3 Li at 2.07–2.10 Å
Volume 96.1 Å³ per formula unit, formation energy -469 kcal/mol

Tb3ReB7
Space group Cmcm (No. 63), 44 atoms in the conventional cell
Cell: a = 3.522 Å, b = 15.798 Å, c = 9.334 Å
Tb ×8 at 0.0000 0.1055 0.0605; neighbours 11 B at 2.65–2.75 Å, 2 Re at 3.01–3.07 Å, 7 Tb at 3.46–3.62 Å
Tb ×4 at 0.5000 0.2571 0.2500; neighbours 11 B at 2.65–3.39 Å, 1 Re at 3.00 Å, 8 Tb at 3.46–3.62 Å
Re ×4 at 0.5000 0.4467 0.2500; neighbours 10 B at 2.32–2.35 Å, 5 Tb at 3.00–3.07 Å, 2 Re at 3.52 Å
B ×4 at 0.5000 0.0427 0.2500; neighbours 2 B at 1.76 Å, 2 Re at 2.32 Å, 5 Tb at 2.69–3.39 Å
B ×8 at 0.0000 0.2731 0.0333; neighbours 3 B at 1.86–2.01 Å, 6 Tb at 2.66–2.75 Å
B ×8 at 0.0000 0.3682 0.3494; neighbours 3 B at 1.83–1.86 Å, 2 Re at 2.35 Å, 4 Tb at 2.65–2.68 Å
B ×8 at 0.0000 0.4793 0.4048; neighbours 3 B at 1.76–1.89 Å, 2 Re at 2.34 Å, 4 Tb at 2.65–2.68 Å
Volume 129.9 Å³ per formula unit, formation energy -164 kcal/mol

CoPN5O6
Space group P2_1/c (No. 14), 52 atoms in the conventional cell
Cell: a = 6.218 Å, b = 8.693 Å, c = 13.077 Å, β = 98.48 °
Co ×4 at 0.3034 0.6561 0.3031; neighbours 4 N at 1.79–2.30 Å, 2 O at 1.99–2.12 Å
P ×4 at 0.7661 0.5399 0.2622; neighbours 4 O at 1.47–1.66 Å
N ×4 at 0.0757 0.6945 0.3844; neighbours 2 O at 1.17–1.42 Å, 1 Co at 1.92 Å
N ×4 at 0.5296 0.8089 0.4154; neighbours 1 N at 1.10 Å, 1 Co at 2.30 Å
N ×4 at 0.3916 0.4886 0.3892; neighbours 1 O at 1.16 Å, 1 Co at 1.87 Å
N ×4 at 0.1400 0.5388 0.2089; neighbours 1 O at 1.40 Å, 1 Co at 1.79 Å
N ×4 at 0.6400 0.8900 0.4610; neighbours 1 N at 1.10 Å
O ×4 at 0.7552 0.3716 0.2718; neighbours 1 P at 1.47 Å, 1 Co at 2.12 Å
O ×4 at 0.2824 0.3820 0.3952; neighbours 1 N at 1.16 Å
O ×4 at 0.5653 0.6327 0.2335; neighbours 1 P at 1.49 Å, 1 Co at 1.99 Å
O ×4 at 0.8850 0.6032 0.3762; neighbours 1 N at 1.42 Å, 1 P at 1.66 Å
O ×4 at 0.9300 0.5986 0.1869; neighbours 1 N at 1.40 Å, 1 P at 1.60 Å
O ×4 at 0.0927 0.7256 0.9574; neighbours 1 N at 1.17 Å
Volume 174.8 Å³ per formula unit, formation energy -133 kcal/mol

In3SbTe2
Space group P-3m1 (No. 164), 6 atoms in the conventional cell
Cell: a = 4.313 Å, c = 10.547 Å
In ×1 at 0.0000 0.0000 0.0000; neighbours 6 Te at 3.05 Å
In ×2 at 0.3333 0.6667 0.6548; neighbours 3 Sb at 2.98 Å, 3 Te at 3.11 Å
Sb ×1 at 0.0000 0.0000 0.5000; neighbours 6 In at 2.98 Å
Te ×2 at 0.3333 0.6667 0.1678; neighbours 6 In at 3.05–3.11 Å
Volume 169.9 Å³ per formula unit, formation energy -36 kcal/mol
Same arrangement of atoms: PbSn2Se3, LiHo2O3, K3I2Br, NaLa2Se3

KInMo6Se6
Space group P-6 (No. 174), 14 atoms in the conventional cell
Cell: a = 8.896 Å, c = 4.478 Å
K ×1 at 0.3333 0.6667 0.5000; neighbours 9 Se at 3.39–3.42 Å
In ×1 at 0.0000 0.0000 0.0000; neighbours 9 Se at 3.37–3.40 Å
Mo ×3 at 0.8524 0.4866 0.5000; neighbours 4 Se at 2.60–2.69 Å, 6 Mo at 2.65–2.71 Å
Mo ×3 at 0.4808 0.1801 0.0000; neighbours 4 Se at 2.61–2.69 Å, 6 Mo at 2.65–2.71 Å
Se ×3 at 0.9674 0.2662 0.5000; neighbours 4 Mo at 2.60–2.69 Å, 2 In at 3.37 Å, 1 K at 3.42 Å
Se ×3 at 0.3640 0.3974 0.0000; neighbours 4 Mo at 2.61–2.69 Å, 2 K at 3.39 Å, 1 In at 3.40 Å
Volume 306.9 Å³ per formula unit, formation energy -206 kcal/mol

HoZn2
Space group Imma (No. 74), 12 atoms in the conventional cell
Cell: a = 4.443 Å, b = 7.011 Å, c = 7.552 Å
Ho ×4 at 0.5000 0.7500 0.4710; neighbours 12 Zn at 3.04–3.19 Å, 8 Ho at 3.53–4.76 Å
Zn ×8 at 0.0000 0.5419 0.6660; neighbours 4 Zn at 2.56–2.92 Å, 6 Ho at 3.04–3.19 Å
Volume 58.8 Å³ per formula unit, formation energy -28 kcal/mol